## Relaxed crystal structure (computed, ±3 kJ/mol per atom)

### KSmSnWO6
Space group R3m (No. 160), 30 atoms in the conventional cell
Cell: a = 6.088 Å, c = 14.106 Å
K ×3 at 0.3333 0.6667 0.4235
Sm ×3 at 0.3333 0.6667 0.6753
Sn ×3 at 0.3333 0.6667 0.9631
W ×3 at 0.3333 0.6667 0.1763
O ×9 at 0.0302 0.5151 0.2370
O ×9 at 0.6147 0.8074 0.0728
Volume 150.9 Å³ per formula unit, formation energy -2411 kJ/mol
Same arrangement of atoms: BaMnSnWO6, KMnBiWO6, KEuSnWO6, KNdSnWO6

---

## Relaxed crystal structure (±0.05 eV per atom)

### YZr
Space group P-6m2 (No. 187), 2 atoms in the conventional cell
Cell: a = 3.411 Å, c = 5.364 Å
Y ×1 at 0.6667 0.3333 0.0000; neighbours 6 Zr at 3.33 Å, 6 Y at 3.41 Å
Zr ×1 at 0.3333 0.6667 0.5000; neighbours 6 Y at 3.33 Å, 6 Zr at 3.41 Å
Volume 54.1 Å³ per formula unit, formation energy 0.24 eV per formula unit